# Relaxed crystal structures (computed, machine-learned potential, ±3 kJ/mol per atom)

Li7Co3Mn2O12
Space group Cm (No. 8), 48 atoms in the conventional cell
Cell: a = 4.987 Å, b = 2.796 Å, c = 28.869 Å, β = 91.60 °
Li ×2 at 0.1653 0.5000 0.9183; neighbours 6 O at 2.08 Å
Li ×2 at 0.0349 0.0000 0.7483; neighbours 6 O at 2.04–2.12 Å
Li ×2 at 0.3621 0.0000 0.5847; neighbours 6 O at 2.01–2.29 Å
Li ×2 at 0.1564 0.5000 0.4125; neighbours 6 O at 2.01–2.31 Å
Li ×2 at 0.4829 0.5000 0.2483; neighbours 6 O at 2.05–2.15 Å
Li ×2 at 0.2962 0.0000 0.0880; neighbours 6 O at 2.06–2.12 Å
Li ×2 at 0.0091 0.0000 0.4986; neighbours 6 O at 2.09–2.12 Å
Mn ×2 at 0.4791 0.5000 0.0030; neighbours 6 O at 1.91–2.18 Å, 2 Mn at 2.80 Å
Mn ×2 at 0.3520 0.0000 0.8340; neighbours 6 O at 1.91–2.18 Å, 2 Mn at 2.80 Å
Co ×2 at 0.1925 0.5000 0.6697; neighbours 6 O at 1.90–1.94 Å
Co ×2 at 0.3290 0.0000 0.3273; neighbours 6 O at 1.90–1.94 Å
Co ×2 at 0.1394 0.5000 0.1674; neighbours 6 O at 1.91–1.94 Å
O ×2 at 0.3445 0.0000 0.9633; neighbours 3 Mn at 1.92–2.18 Å, 3 Li at 2.09 Å
O ×2 at 0.2161 0.5000 0.7948; neighbours 3 Mn at 1.91–2.17 Å, 3 Li at 2.11 Å
O ×2 at 0.0182 0.0000 0.6358; neighbours 3 Co at 1.90–1.92 Å, 3 Li at 2.16–2.29 Å
O ×2 at 0.3350 0.0000 0.4528; neighbours 6 Li at 2.01–2.12 Å
O ×2 at 0.1548 0.5000 0.2919; neighbours 3 Co at 1.92–1.94 Å, 3 Li at 2.05–2.09 Å
O ×2 at 0.4648 0.5000 0.1323; neighbours 3 Co at 1.92–1.94 Å, 3 Li at 2.06–2.12 Å
O ×2 at 0.4863 0.5000 0.8739; neighbours 3 Mn at 1.92–2.18 Å, 3 Li at 2.08 Å
O ×2 at 0.3668 0.0000 0.7051; neighbours 3 Co at 1.93–1.94 Å, 3 Li at 2.04–2.10 Å
O ×2 at 0.1836 0.5000 0.5443; neighbours 6 Li at 2.01–2.12 Å
O ×2 at 0.0035 0.0000 0.3612; neighbours 3 Co at 1.90–1.92 Å, 3 Li at 2.16–2.31 Å
O ×2 at 0.3139 0.0000 0.2020; neighbours 3 Co at 1.91–1.93 Å, 3 Li at 2.09–2.15 Å
O ×2 at 0.1140 0.5000 0.0425; neighbours 3 Mn at 1.91–2.18 Å, 3 Li at 2.09–2.11 Å
Volume 201.2 Å³ per formula unit, formation energy -4137 kJ/mol

---

Li4Co2MnO7
Space group P1 (No. 1), 28 atoms in the conventional cell
Cell: a = 2.818 Å, b = 5.067 Å, c = 16.526 Å, α = 94.37 °, β = 94.83 °, γ = 90.03 °
Li ×1 at 0.4970 0.5131 0.9922; neighbours 6 O at 2.02–2.29 Å
Li ×1 at 0.9264 0.6556 0.8492; neighbours 6 O at 2.05–2.14 Å
Li ×1 at 0.3567 0.7999 0.7091; neighbours 6 O at 2.06–2.24 Å
Li ×1 at 0.7723 0.9187 0.5684; neighbours 6 O at 1.95–2.23 Å
Li ×1 at 0.2123 0.0634 0.4265; neighbours 6 O at 2.01–2.41 Å
Li ×1 at 0.0725 0.3681 0.1462; neighbours 6 O at 2.01–2.17 Å
Li ×1 at 0.6469 0.1745 0.2973; neighbours 5 O at 1.89–2.21 Å
Li ×1 at 0.7201 0.5578 0.4371; neighbours 6 O at 1.98–2.14 Å
Mn ×1 at 0.9977 0.0177 0.9941; neighbours 6 O at 1.93–2.21 Å, 2 Mn at 2.82 Å
Mn ×1 at 0.5712 0.8534 0.1433; neighbours 6 O at 1.82–2.04 Å, 2 Mn at 2.82 Å
Co ×1 at 0.4283 0.1687 0.8530; neighbours 6 O at 1.89–1.98 Å
Co ×1 at 0.8598 0.2917 0.7140; neighbours 6 O at 1.90–1.93 Å
Co ×1 at 0.2929 0.4236 0.5724; neighbours 6 O at 1.78–1.98 Å
Co ×1 at 0.1497 0.6638 0.3026; neighbours 5 O at 1.75–2.10 Å
O ×1 at 0.5334 0.1494 0.0662; neighbours 3 Mn at 1.93–2.04 Å, 3 Li at 2.17–2.29 Å
O ×1 at 0.9607 0.3364 0.9184; neighbours 2 Co at 1.93 Å, 3 Li at 2.02–2.05 Å, 1 Mn at 2.11 Å
O ×1 at 0.3936 0.4440 0.7816; neighbours 3 Co at 1.89–1.92 Å, 3 Li at 2.05–2.24 Å
O ×1 at 0.8301 0.5702 0.6434; neighbours 3 Co at 1.90–1.95 Å, 3 Li at 2.07–2.23 Å
O ×1 at 0.2488 0.7042 0.5142; neighbours 1 Co at 1.78 Å, 5 Li at 1.95–2.41 Å
O ×1 at 0.0998 0.0275 0.2008; neighbours 2 Mn at 1.88 Å, 3 Li at 2.01–2.21 Å
O ×1 at 0.6768 0.8713 0.3575; neighbours 4 Li at 1.89–2.14 Å, 2 Co at 1.94 Å
O ×1 at 0.4633 0.8717 0.9247; neighbours 2 Mn at 1.93 Å, 1 Co at 1.98 Å, 3 Li at 2.12–2.20 Å
O ×1 at 0.8955 0.0111 0.7871; neighbours 3 Co at 1.91–1.93 Å, 3 Li at 2.14 Å
O ×1 at 0.3278 0.1406 0.6486; neighbours 3 Co at 1.90–1.98 Å, 3 Li at 2.06–2.21 Å
O ×1 at 0.7499 0.2568 0.5133; neighbours 2 Co at 1.85–1.90 Å, 4 Li at 2.00–2.20 Å
O ×1 at 0.1751 0.3747 0.3538; neighbours 1 Co at 1.75 Å, 5 Li at 1.93–2.14 Å
O ×1 at 0.0377 0.6915 0.0755; neighbours 3 Mn at 1.94–2.21 Å, 3 Li at 2.08–2.12 Å
O ×1 at 0.6036 0.5805 0.2092; neighbours 1 Mn at 1.82 Å, 2 Li at 2.01 Å, 2 Co at 2.10 Å
Volume 117.2 Å³ per formula unit, formation energy -2490 kJ/mol

---

Li9Co5Mn2O16
Space group P1 (No. 1), 32 atoms in the conventional cell
Cell: a = 2.832 Å, b = 7.985 Å, c = 11.514 Å, α = 90.69 °, β = 91.24 °, γ = 90.10 °
Li ×1 at 0.9776 0.9715 0.2624; neighbours 6 O at 1.90–2.28 Å
Li ×1 at 0.5195 0.7506 0.6182; neighbours 6 O at 1.94–2.18 Å
Li ×1 at 0.9949 0.5089 0.9989; neighbours 6 O at 1.97–2.21 Å
Li ×1 at 0.4885 0.2544 0.3867; neighbours 6 O at 1.96–2.22 Å
Li ×1 at 0.0253 0.9968 0.7445; neighbours 6 O at 2.04–2.12 Å
Li ×1 at 0.4614 0.7437 0.1425; neighbours 6 O at 1.87–2.48 Å
Li ×1 at 0.0025 0.5199 0.4914; neighbours 6 O at 2.02–2.25 Å
Li ×1 at 0.5355 0.2524 0.8616; neighbours 6 O at 2.00–2.41 Å
Li ×1 at 0.4821 0.7485 0.3709; neighbours 6 O at 1.99–2.12 Å
Mn ×1 at 0.0007 0.9935 0.9982; neighbours 6 O at 1.88–2.14 Å
Mn ×1 at 0.4713 0.2508 0.1301; neighbours 6 O at 1.87–1.96 Å
Co ×1 at 0.0181 0.5010 0.7472; neighbours 6 O at 1.90–1.94 Å
Co ×1 at 0.9951 0.9954 0.4997; neighbours 6 O at 1.78–1.96 Å
Co ×1 at 0.5292 0.7484 0.8701; neighbours 6 O at 1.90–1.95 Å
Co ×1 at 0.9810 0.5047 0.2543; neighbours 6 O at 1.84–2.01 Å
Co ×1 at 0.5091 0.2519 0.6242; neighbours 6 O at 1.90–1.93 Å
O ×1 at 0.4510 0.0118 0.1227; neighbours 3 Mn at 1.90–2.14 Å, 3 Li at 2.14–2.20 Å
O ×1 at 0.0063 0.7726 0.5040; neighbours 1 Co at 1.78 Å, 5 Li at 1.94–2.12 Å
O ×1 at 0.5254 0.5101 0.8610; neighbours 3 Co at 1.90–1.94 Å, 3 Li at 2.05–2.21 Å
O ×1 at 0.9807 0.2541 0.2392; neighbours 2 Mn at 1.89 Å, 1 Co at 2.01 Å, 3 Li at 2.20–2.28 Å
O ×1 at 0.5034 0.0133 0.6139; neighbours 3 Co at 1.91–1.94 Å, 3 Li at 2.05–2.10 Å
O ×1 at 0.0391 0.7542 0.9836; neighbours 1 Mn at 1.92 Å, 2 Co at 1.93 Å, 3 Li at 1.97–2.48 Å
O ×1 at 0.4907 0.4971 0.3627; neighbours 2 Co at 1.89 Å, 4 Li at 1.96–2.06 Å
O ×1 at 0.0195 0.2616 0.7379; neighbours 3 Co at 1.91–1.93 Å, 3 Li at 2.00–2.12 Å
O ×1 at 0.4957 0.0060 0.3920; neighbours 2 Co at 1.86–1.91 Å, 4 Li at 1.99–2.09 Å
O ×1 at 0.0199 0.7390 0.7597; neighbours 3 Co at 1.90 Å, 3 Li at 2.07–2.18 Å
O ×1 at 0.4748 0.4845 0.1342; neighbours 1 Mn at 1.87 Å, 2 Co at 1.97–1.99 Å, 3 Li at 2.06–2.18 Å
O ×1 at 0.9992 0.2409 0.5137; neighbours 3 Co at 1.90–1.96 Å, 3 Li at 2.04–2.25 Å
O ×1 at 0.5524 0.9921 0.8754; neighbours 2 Mn at 1.88–2.13 Å, 1 Co at 1.95 Å, 3 Li at 2.04–2.10 Å
O ×1 at 0.9742 0.7345 0.2488; neighbours 1 Co at 1.84 Å, 5 Li at 1.87–2.00 Å
O ×1 at 0.5090 0.4909 0.6357; neighbours 3 Co at 1.91 Å, 3 Li at 2.09–2.21 Å
O ×1 at 0.9669 0.2448 0.0145; neighbours 3 Mn at 1.93–2.02 Å, 3 Li at 2.12–2.41 Å
Volume 260.2 Å³ per formula unit, formation energy -5689 kJ/mol